# Relaxed crystal structure (calculated, ±0.05 eV/atom)

### La2ZnAs4
Space group Cm (No. 8), 14 atoms in the conventional cell
Cell: a = 20.904 Å, b = 3.981 Å, c = 4.042 Å, β = 101.04 °
La ×2 at 0.6218 0.5000 0.1142; neighbours 8 As at 3.05–3.27 Å, 2 Zn at 3.30 Å, 5 La at 3.98–5.00 Å
La ×2 at 0.8782 0.0000 0.8695; neighbours 8 As at 3.04–3.25 Å, 2 Zn at 3.31 Å, 5 La at 3.98–5.00 Å
Zn ×2 at 0.7500 0.0000 0.2408; neighbours 4 As at 2.50–2.52 Å, 4 La at 3.30–3.32 Å
As ×2 at 0.5005 0.0000 0.0692; neighbours 2 As at 2.58 Å, 4 La at 3.20–3.22 Å
As ×2 at 0.9994 0.0000 0.4734; neighbours 2 As at 2.58 Å, 4 La at 3.16–3.27 Å
As ×2 at 0.8240 0.5000 0.3149; neighbours 2 Zn at 2.50 Å, 4 La at 3.04 Å
As ×2 at 0.6765 0.0000 0.6680; neighbours 2 Zn at 2.52 Å, 4 La at 3.05 Å
Volume 165.1 Å³ per formula unit, formation energy -1.073 eV/atom